Relaxed crystal structures (computed, ±0.03 eV/atom)

MgFe6O6F6
Space group Pm (No. 6), 19 atoms in the conventional cell
Cell: a = 5.025 Å, b = 3.062 Å, c = 14.218 Å, β = 93.31 °
Mg ×1 at 0.4716 0.0000 0.3328; neighbours 4 F at 1.90–1.99 Å, 2 O at 2.15 Å
Fe ×1 at 0.0514 0.5000 0.9871; neighbours 5 O at 1.95–2.09 Å, 1 F at 2.09 Å
Fe ×1 at 0.9931 0.5000 0.3623; neighbours 1 O at 1.92 Å, 5 F at 2.08–2.09 Å
Fe ×1 at 0.0239 0.5000 0.6688; neighbours 3 O at 1.90–1.94 Å, 3 F at 2.05–2.15 Å
Fe ×1 at 0.5108 0.0000 0.0556; neighbours 4 O at 1.83–1.99 Å
Fe ×1 at 0.4422 0.0000 0.5258; neighbours 3 O at 1.91–2.13 Å, 3 F at 2.08–2.30 Å
Fe ×1 at 0.4823 0.0000 0.8201; neighbours 3 O at 1.89–1.97 Å, 3 F at 2.06–2.16 Å
O ×1 at 0.1484 0.0000 0.6056; neighbours 3 Fe at 1.90 Å
O ×1 at 0.2856 0.0000 0.9359; neighbours 4 Fe at 1.97–2.09 Å
O ×1 at 0.3439 0.5000 0.0928; neighbours 3 Fe at 1.84–2.04 Å
O ×1 at 0.3113 0.5000 0.7665; neighbours 3 Fe at 1.89–1.94 Å
O ×1 at 0.3413 0.5000 0.4255; neighbours 3 Fe at 1.92–2.13 Å, 2 Mg at 2.15 Å
O ×1 at 0.8685 0.0000 0.0381; neighbours 3 Fe at 1.83–1.95 Å
F ×1 at 0.1213 0.0000 0.2754; neighbours 1 Mg at 1.90 Å, 2 Fe at 2.09 Å
F ×1 at 0.6464 0.5000 0.2754; neighbours 2 Mg at 1.97 Å, 1 Fe at 2.08 Å
F ×1 at 0.6709 0.5000 0.5888; neighbours 3 Fe at 2.05–2.08 Å
F ×1 at 0.7349 0.5000 0.8854; neighbours 3 Fe at 2.09–2.16 Å
F ×1 at 0.7844 0.0000 0.4248; neighbours 1 Mg at 1.99 Å, 3 Fe at 2.08–2.30 Å
F ×1 at 0.8095 0.0000 0.7388; neighbours 3 Fe at 2.06–2.15 Å
Volume 218.4 Å³ per formula unit, formation energy -2.145 eV/atom

---

MgFe6O6F6
Space group Pm (No. 6), 19 atoms in the conventional cell
Cell: a = 5.004 Å, b = 2.995 Å, c = 14.113 Å, β = 95.04 °
Mg ×1 at 0.6104 0.5000 0.0058; neighbours 3 O at 1.96–2.11 Å, 3 F at 1.98 Å
Fe ×1 at 0.1261 0.5000 0.9815; neighbours 3 O at 1.96–2.08 Å, 3 F at 2.06–2.25 Å
Fe ×1 at 0.9319 0.5000 0.3500; neighbours 2 O at 1.93–1.94 Å, 4 F at 2.09–2.16 Å
Fe ×1 at 0.0172 0.5000 0.6538; neighbours 3 O at 1.87–1.98 Å, 3 F at 2.06–2.16 Å
Fe ×1 at 0.4360 0.0000 0.2000; neighbours 4 O at 1.91–2.05 Å, 1 F at 1.93 Å
Fe ×1 at 0.4133 0.0000 0.4986; neighbours 3 O at 1.88–1.96 Å, 3 F at 2.05–2.15 Å
Fe ×1 at 0.4913 0.0000 0.8074; neighbours 3 O at 1.86–1.94 Å, 3 F at 2.01–2.33 Å
O ×1 at 0.1569 0.0000 0.5960; neighbours 3 Fe at 1.87–1.96 Å
O ×1 at 0.3724 0.0000 0.9350; neighbours 3 Fe at 1.94–2.08 Å, 2 Mg at 2.11 Å
O ×1 at 0.3508 0.5000 0.1024; neighbours 3 Fe at 1.96–2.05 Å, 1 Mg at 1.96 Å
O ×1 at 0.3074 0.5000 0.7591; neighbours 3 Fe at 1.86–1.98 Å
O ×1 at 0.2621 0.5000 0.4337; neighbours 3 Fe at 1.88–1.94 Å
O ×1 at 0.6268 0.5000 0.2564; neighbours 3 Fe at 1.91–1.93 Å
F ×1 at 0.1126 0.0000 0.2652; neighbours 3 Fe at 1.93–2.16 Å
F ×1 at 0.6477 0.5000 0.5772; neighbours 3 Fe at 2.06–2.15 Å
F ×1 at 0.7906 0.5000 0.8863; neighbours 1 Mg at 1.98 Å, 3 Fe at 2.06–2.33 Å
F ×1 at 0.8553 0.0000 0.0435; neighbours 2 Mg at 1.98 Å, 2 Fe at 2.25 Å
F ×1 at 0.7503 0.0000 0.4258; neighbours 3 Fe at 2.05–2.09 Å
F ×1 at 0.8103 0.0000 0.7298; neighbours 3 Fe at 2.01–2.16 Å
Volume 210.7 Å³ per formula unit, formation energy -2.123 eV/atom